# Lowest-energy products of mixtures of solids, 0 K (calculated, from a machine-learned potential)

PdO + Ag: no products of lower energy found

AcN + Pm → Ac + PmN
Formation energies (eV): AcN -2.33; Pm 0.00; Ac 0.00; PmN -3.30.
ΔE = 1×(0.00) + 1×(-3.30) − 1×(-2.33) − 1×(0.00) = -0.97 ± 0.3 eV


CF4 + PrF3: no products of lower energy found
2 FeCl2 + 2 PbCl4 ⟶ Cl2 + 2 FeCl3 + 2 PbCl2   -153 ± 30 kJ/mol
IrO2 + Er2O3: no products of lower energy found
4 RhF3 + 6 CsF ⟶ Rh + 3 Cs2RhF6   -246 ± 50 kJ/mol
Ta3N5 + Zr3N4: no products of lower energy found
4 BF3 + 9 V ⟶ V3B4 + 6 VF2   -976 ± 50 kJ/mol
LaCl3 + Tc: no products of lower energy found
AcCl3 + PmCl3: no products of lower energy found


OsTe2 + 4 Cu = Os + 2 Cu2Te   -0.36 ± 0.3 eV
LuF3 + TcF4: no products of lower energy found
Nd2S3 + Bi2S3: no products of lower energy found
YI3 + PmI3: no products of lower energy found
MnF4 + 4 Rb = Mn + 4 RbF   -11.63 ± 0.18 eV
HgSe + OsSe2: no products of lower energy found
BeSe + W: no products of lower energy found
LiBr + Pa: no products of lower energy found
EuTe + PbTe: no products of lower energy found
PmBr3 + W: no products of lower energy found


UCl6 + Pd = PdCl2 + UCl4   −120 ± 15 kJ/mol
Mg3N2 + PmN: no products of lower energy found
3 Na2O + 3 Sn = 2 NaSn + Na4SnO3   −90 ± 20 kJ/mol
3 GeI4 + 4 Al = 3 Ge + 4 AlI3   −732 ± 40 kJ/mol


MgBr2 + Cu: no products of lower energy found

Rb2Se + In: no products of lower energy found

Sb2O3 + CO2: no products of lower energy found


CeO2 + W: no products of lower energy found
La2O3 + Pm2O3: no products of lower energy found
RbBr + Cu: no products of lower energy found
LiBr + Ta: no products of lower energy found